## Crystal structure (computed, machine-learned potential, ±5 kJ/mol per atom)

### NbCoP
Space group Pnma (No. 62), 12 atoms in the conventional cell
Cell: a = 6.092 Å, b = 3.582 Å, c = 6.968 Å
Nb ×4 at 0.5266 0.7500 0.1716; neighbours 5 P at 2.55–2.59 Å, 6 Co at 2.78–2.84 Å, 6 Nb at 3.00–3.58 Å
Co ×4 at 0.3552 0.2500 0.4380; neighbours 4 P at 2.25–2.34 Å, 2 Co at 2.66 Å, 6 Nb at 2.78–2.84 Å
P ×4 at 0.7763 0.7500 0.8780; neighbours 4 Co at 2.25–2.34 Å, 5 Nb at 2.55–2.59 Å
Volume 38.0 Å³ per formula unit, formation energy -275 kJ/mol


## Crystal structures (±0.05 eV/atom)

### Y3Fe62B14
Space group Im-3m (No. 229), 158 atoms in the conventional cell
Cell: a = 12.130 Å
Y ×6 at 0.0000 0.5000 0.0000; neighbours 20 Fe at 3.03–3.13 Å
Fe ×12 at 0.2500 0.5000 0.0000; neighbours 12 Fe at 2.55–2.87 Å, 2 Y at 3.03 Å
Fe ×16 at 0.1929 0.1929 0.8071; neighbours 1 B at 2.16 Å, 13 Fe at 2.40–2.67 Å
Fe ×48 at 0.1465 0.2876 0.0000; neighbours 3 B at 2.25–2.72 Å, 10 Fe at 2.42–2.87 Å, 1 Y at 3.13 Å
Fe ×48 at 0.3326 0.3326 0.9037; neighbours 11 Fe at 2.34–2.67 Å, 1 Y at 3.10 Å
B ×12 at 0.5000 0.6737 0.5000; neighbours 4 B at 1.85 Å, 4 Fe at 2.25 Å
B ×16 at 0.0902 0.0902 0.9098; neighbours 3 B at 1.85 Å, 7 Fe at 2.16–2.72 Å
Volume 892.3 Å³ per formula unit, formation energy 0.120 eV/atom

---

### BaFe2Si2O7
Space group P2_1/c (No. 14), 48 atoms in the conventional cell
Cell: a = 7.450 Å, b = 13.707 Å, c = 7.039 Å, β = 118.06 °
Ba ×4 at 0.4882 0.6445 0.6931; neighbours 10 O at 2.62–3.38 Å
Fe ×4 at 0.9620 0.4974 0.7545; neighbours 5 O at 1.99–2.34 Å
Fe ×4 at 0.9973 0.7429 0.1915; neighbours 4 O at 1.97–2.00 Å
Si ×4 at 0.7227 0.3920 0.9282; neighbours 4 O at 1.62–1.65 Å
Si ×4 at 0.7230 0.8835 0.8418; neighbours 4 O at 1.60–1.67 Å
O ×4 at 0.7194 0.9831 0.9585; neighbours 1 Si at 1.60 Å, 1 Fe at 2.03 Å, 2 Ba at 2.62–3.38 Å
O ×4 at 0.8741 0.3713 0.1819; neighbours 1 Si at 1.63 Å, 2 Fe at 2.00–2.10 Å, 1 Ba at 3.22 Å
O ×4 at 0.7243 0.7887 0.9814; neighbours 1 Si at 1.63 Å, 1 Fe at 1.97 Å, 2 Ba at 2.79–2.94 Å
O ×4 at 0.7752 0.5029 0.8913; neighbours 1 Si at 1.62 Å, 2 Fe at 2.03–2.34 Å, 1 Ba at 2.73 Å
O ×4 at 0.7427 0.3145 0.7657; neighbours 1 Si at 1.62 Å, 1 Fe at 1.98 Å, 2 Ba at 2.91–2.99 Å
O ×4 at 0.5113 0.8790 0.6063; neighbours 2 Si at 1.65 Å, 2 Ba at 2.85–3.29 Å
O ×4 at 0.9135 0.6230 0.2911; neighbours 1 Si at 1.62 Å, 2 Fe at 1.99 Å
Volume 158.6 Å³ per formula unit, formation energy -2.705 eV/atom

---

### CH2As2Cl4
Space group Cc (No. 9), 108 atoms in the conventional cell
Cell: a = 14.660 Å, b = 17.787 Å, c = 10.735 Å, β = 129.30 °
As ×4 at 0.8719 0.1298 0.1139; neighbours 1 C at 1.96 Å, 2 Cl at 2.19–2.22 Å
As ×4 at 0.5990 0.1773 0.9241; neighbours 1 C at 1.96 Å, 2 Cl at 2.19–2.21 Å
As ×4 at 0.6947 0.4623 0.0275; neighbours 1 C at 1.96 Å, 2 Cl at 2.20–2.21 Å
As ×4 at 0.4682 0.0144 0.2211; neighbours 1 C at 1.96 Å, 2 Cl at 2.20 Å
As ×4 at 0.9698 0.1531 0.7214; neighbours 1 C at 1.96 Å, 2 Cl at 2.20 Å
As ×4 at 0.7007 0.2043 0.5391; neighbours 1 C at 1.96 Å, 2 Cl at 2.20–2.22 Å
H ×4 at 0.7682 0.2528 0.9748; neighbours 1 C at 1.09 Å
H ×4 at 0.7879 0.2399 0.1556; neighbours 1 C at 1.09 Å
H ×4 at 0.2771 0.0742 0.9868; neighbours 1 C at 1.09 Å
H ×4 at 0.2950 0.0857 0.1665; neighbours 1 C at 1.09 Å
H ×4 at 0.7782 0.0924 0.4911; neighbours 1 C at 1.09 Å
H ×4 at 0.7999 0.0798 0.6735; neighbours 1 C at 1.09 Å
C ×4 at 0.7618 0.2129 0.0460; neighbours 2 H at 1.09 Å, 2 As at 1.96 Å
C ×4 at 0.3034 0.0466 0.0961; neighbours 2 H at 1.09 Å, 2 As at 1.96 Å
C ×4 at 0.8066 0.1192 0.6021; neighbours 2 H at 1.09 Å, 2 As at 1.96 Å
Cl ×4 at 0.8258 0.0729 0.2487; neighbours 1 As at 2.19 Å
Cl ×4 at 0.7506 0.0652 0.8870; neighbours 1 As at 2.22 Å
Cl ×4 at 0.5369 0.2081 0.6836; neighbours 1 As at 2.19 Å
Cl ×4 at 0.5351 0.2801 0.9631; neighbours 1 As at 2.21 Å
Cl ×4 at 0.8159 0.3981 0.2541; neighbours 1 As at 2.21 Å
Cl ×4 at 0.7405 0.4060 0.8915; neighbours 1 As at 2.20 Å
Cl ×4 at 0.5295 0.1191 0.1842; neighbours 1 As at 2.21 Å
Cl ×4 at 0.5259 0.0452 0.4595; neighbours 1 As at 2.20 Å
Cl ×4 at 0.0298 0.0496 0.6785; neighbours 1 As at 2.21 Å
Cl ×4 at 0.0345 0.1225 0.9640; neighbours 1 As at 2.20 Å
Cl ×4 at 0.8253 0.2654 0.7695; neighbours 1 As at 2.22 Å
Cl ×4 at 0.7506 0.2617 0.4087; neighbours 1 As at 2.20 Å
Volume 180.5 Å³ per formula unit, formation energy -0.516 eV/atom

---

### NaMgH4SO6F
Space group P2_1/m (No. 11), 28 atoms in the conventional cell
Cell: a = 5.669 Å, b = 7.166 Å, c = 7.151 Å, β = 113.08 °
Na ×2 at 0.6319 0.2500 0.6961; neighbours 1 F at 2.25 Å, 5 O at 2.32–2.59 Å
Mg ×2 at 0.0000 0.0000 0.5000; neighbours 2 F at 1.93 Å, 4 O at 2.08 Å
H ×4 at 0.4281 0.5704 0.8058; neighbours 1 O at 0.98 Å
H ×4 at 0.3000 0.0939 0.8734; neighbours 1 O at 0.97 Å
S ×2 at 0.8538 0.7500 0.8079; neighbours 4 O at 1.45–1.50 Å
O ×4 at 0.8001 0.5826 0.6764; neighbours 1 S at 1.48 Å, 1 Mg at 2.09 Å, 1 Na at 2.59 Å
O ×4 at 0.3303 0.0443 0.7582; neighbours 2 H at 0.97 Å, 1 Mg at 2.08 Å, 1 Na at 2.43 Å
O ×2 at 0.6674 0.7500 0.9091; neighbours 1 S at 1.50 Å
O ×2 at 0.8855 0.2500 0.0414; neighbours 1 S at 1.45 Å, 1 Na at 2.32 Å
F ×2 at 0.8827 0.2500 0.5185; neighbours 2 Mg at 1.93 Å, 1 Na at 2.25 Å
Volume 133.6 Å³ per formula unit, formation energy -1.921 eV/atom

---

### Cs3Cu2Cl5
Space group Pnma (No. 62), 40 atoms in the conventional cell
Cell: a = 9.128 Å, b = 10.345 Å, c = 12.990 Å
Cs ×8 at 0.5377 0.5103 0.3206; neighbours 9 Cl at 3.49–3.99 Å
Cs ×4 at 0.3964 0.7500 0.9498; neighbours 8 Cl at 3.34–3.56 Å
Cu ×4 at 0.2678 0.2500 0.8586; neighbours 3 Cl at 2.21–2.27 Å
Cu ×4 at 0.2900 0.7500 0.5523; neighbours 4 Cl at 2.25–2.52 Å
Cl ×4 at 0.6740 0.2500 0.7979; neighbours 1 Cu at 2.21 Å, 5 Cs at 3.34–3.63 Å
Cl ×8 at 0.8116 0.0656 0.5523; neighbours 2 Cu at 2.27–2.52 Å, 5 Cs at 3.36–3.99 Å
Cl ×4 at 0.8005 0.2500 0.2864; neighbours 1 Cu at 2.25 Å, 6 Cs at 3.49–3.72 Å
Cl ×4 at 0.0304 0.7500 0.9909; neighbours 1 Cu at 2.27 Å, 5 Cs at 3.38–3.54 Å
Volume 306.7 Å³ per formula unit, formation energy -1.699 eV/atom

---

### MgFe6O8F4
Space group P1 (No. 1), 19 atoms in the conventional cell
Cell: a = 5.035 Å, b = 5.066 Å, c = 8.639 Å, α = 90.62 °, β = 90.70 °, γ = 99.46 °
Mg ×1 at 0.0572 0.5453 0.6670; neighbours 4 O at 1.94–2.24 Å, 2 F at 1.94–1.97 Å
Fe ×1 at 0.9879 0.0067 0.0007; neighbours 2 F at 1.94–2.06 Å, 4 O at 1.97–2.07 Å
Fe ×1 at 0.0068 0.0460 0.6512; neighbours 4 O at 1.88–1.99 Å, 2 F at 2.08–2.13 Å
Fe ×1 at 0.9788 0.9348 0.3306; neighbours 4 O at 1.88–2.33 Å, 2 F at 2.01–2.12 Å
Fe ×1 at 0.5582 0.4049 0.8579; neighbours 4 O at 1.85–2.00 Å, 1 F at 2.26 Å
Fe ×1 at 0.4226 0.5959 0.1475; neighbours 4 O at 1.85–1.96 Å, 1 F at 2.29 Å
Fe ×1 at 0.5538 0.4181 0.4789; neighbours 3 O at 1.84–1.97 Å, 2 F at 1.92–2.19 Å
O ×1 at 0.1424 0.8208 0.5085; neighbours 2 Fe at 1.88 Å, 1 Mg at 1.97 Å
O ×1 at 0.1511 0.8020 0.1578; neighbours 3 Fe at 1.85–1.97 Å
O ×1 at 0.6710 0.7160 0.9848; neighbours 3 Fe at 1.91–1.99 Å
O ×1 at 0.6480 0.6839 0.3306; neighbours 3 Fe at 1.88–1.94 Å
O ×1 at 0.3069 0.2907 0.0083; neighbours 3 Fe at 1.85–1.97 Å
O ×1 at 0.3364 0.3238 0.6644; neighbours 1 Mg at 1.94 Å, 3 Fe at 1.97–2.00 Å
O ×1 at 0.8551 0.2270 0.8238; neighbours 3 Fe at 1.89–2.07 Å, 1 Mg at 2.24 Å
O ×1 at 0.8396 0.2372 0.5042; neighbours 3 Fe at 1.84–2.33 Å, 1 Mg at 2.23 Å
F ×1 at 0.1587 0.8240 0.8225; neighbours 1 Mg at 1.94 Å, 2 Fe at 2.06–2.08 Å
F ×1 at 0.7168 0.6896 0.6677; neighbours 1 Mg at 1.97 Å, 3 Fe at 2.13–2.26 Å
F ×1 at 0.2870 0.2740 0.3264; neighbours 3 Fe at 1.92–2.29 Å
F ×1 at 0.8217 0.1593 0.1740; neighbours 2 Fe at 1.94–2.01 Å
Volume 217.3 Å³ per formula unit, formation energy -1.977 eV/atom